# Relaxed crystal structures (computed, from a machine-learned potential, ±5 kJ/mol per atom)

ScNiP
Space group Pnma (No. 62), 12 atoms in the conventional cell
Cell: a = 6.313 Å, b = 3.716 Å, c = 7.076 Å
Sc ×4 at 0.9773 0.7500 0.8157; neighbours 5 P at 2.64–2.68 Å, 6 Ni at 2.77–2.97 Å, 6 Sc at 3.22–3.72 Å
Ni ×4 at 0.1409 0.2500 0.5612; neighbours 4 P at 2.33–2.41 Å, 2 Ni at 2.71 Å, 6 Sc at 2.77–2.97 Å
P ×4 at 0.2644 0.2500 0.8801; neighbours 4 Ni at 2.33–2.41 Å, 5 Sc at 2.64–2.68 Å
Volume 41.5 Å³ per formula unit, formation energy -372 kJ/mol

Ni2SiP
Space group Pbca (No. 61), 32 atoms in the conventional cell
Cell: a = 4.960 Å, b = 13.676 Å, c = 5.815 Å
Si ×8 at 0.3182 0.9402 0.9194; neighbours 6 Ni at 2.28–2.39 Å, 1 P at 2.59 Å, 1 Si at 2.61 Å
Ni ×8 at 0.4884 0.5652 0.8033; neighbours 4 Si at 2.30–2.39 Å, 2 P at 2.32 Å, 4 Ni at 2.56–2.90 Å
Ni ×8 at 0.4879 0.3218 0.8022; neighbours 4 P at 2.23–2.88 Å, 2 Si at 2.28–2.32 Å, 3 Ni at 2.55–2.77 Å
P ×8 at 0.1830 0.6810 0.9369; neighbours 6 Ni at 2.23–2.88 Å, 1 Si at 2.59 Å
Volume 49.3 Å³ per formula unit, formation energy -172 kJ/mol

Sm2Ni12P7
Space group P-6 (No. 174), 21 atoms in the conventional cell
Cell: a = 9.060 Å, c = 3.681 Å
Sm ×1 at 0.0000 0.0000 0.5000; neighbours 9 P at 2.89–3.75 Å, 12 Ni at 3.02–3.20 Å, 2 Sm at 3.68 Å
Sm ×1 at 0.3333 0.6667 0.0000; neighbours 9 P at 2.88–3.73 Å, 12 Ni at 2.97–3.56 Å, 2 Sm at 3.68 Å
Ni ×3 at 0.0992 0.7073 0.5000; neighbours 4 P at 2.27–2.31 Å, 5 Ni at 2.48–2.84 Å, 3 Sm at 2.97–3.20 Å
Ni ×3 at 0.8177 0.2112 0.5000; neighbours 4 P at 2.15–2.32 Å, 7 Ni at 2.48–2.69 Å, 1 Sm at 3.09 Å
Ni ×3 at 0.0477 0.2852 0.0000; neighbours 4 P at 2.28–2.36 Å, 5 Ni at 2.60–2.67 Å, 3 Sm at 3.02–3.11 Å
Ni ×3 at 0.8795 0.4520 0.0000; neighbours 5 P at 2.30–2.56 Å, 9 Ni at 2.63–2.90 Å, 1 Sm at 3.56 Å
P ×3 at 0.0722 0.4448 0.5000; neighbours 7 Ni at 2.22–2.56 Å, 3 Sm at 2.88–3.75 Å
P ×3 at 0.7752 0.0390 0.0000; neighbours 7 Ni at 2.28–2.36 Å, 3 Sm at 2.89–3.73 Å
P ×1 at 0.6667 0.3333 0.5000; neighbours 9 Ni at 2.15–2.49 Å
Volume 261.6 Å³ per formula unit, formation energy -1651 kJ/mol
Same arrangement of atoms: U2Co12P7

Sm9Ni26P12
Space group P-6m2 (No. 187), 47 atoms in the conventional cell
Cell: a = 14.255 Å, c = 3.805 Å
Sm ×3 at 0.3795 0.1897 0.0000; neighbours 12 Ni at 2.89–3.17 Å, 6 P at 3.04–3.68 Å, 4 Sm at 3.81–4.06 Å
Sm ×3 at 0.8148 0.9074 0.0000; neighbours 5 P at 2.94–3.69 Å, 10 Ni at 2.97–3.11 Å, 6 Sm at 3.81–4.06 Å
Sm ×3 at 0.1519 0.5760 0.5000; neighbours 8 P at 2.91–3.70 Å, 10 Ni at 2.94–3.10 Å, 4 Sm at 3.81–3.88 Å
Ni ×3 at 0.6200 0.8100 0.5000; neighbours 4 P at 2.30–2.32 Å, 4 Ni at 2.73 Å, 4 Sm at 3.07–3.10 Å
Ni ×3 at 0.7989 0.3995 0.0000; neighbours 1 P at 2.16 Å, 10 Ni at 2.44–2.83 Å, 2 Sm at 3.07 Å
Ni ×3 at 0.5552 0.2776 0.5000; neighbours 8 Ni at 2.38–2.49 Å, 2 Sm at 2.89 Å
Ni ×3 at 0.1918 0.0959 0.5000; neighbours 2 P at 2.23 Å, 1 Ni at 2.37 Å, 6 Sm at 3.00 Å
Ni ×6 at 0.3278 0.3813 0.0000; neighbours 4 P at 2.30–2.33 Å, 4 Ni at 2.63–2.73 Å, 4 Sm at 3.06–3.17 Å
Ni ×6 at 0.6221 0.0755 0.5000; neighbours 3 P at 2.22–2.33 Å, 6 Ni at 2.41–2.73 Å, 3 Sm at 3.02–3.05 Å
Ni ×1 at 0.3333 0.6667 0.0000; neighbours 3 P at 2.26 Å, 6 Sm at 2.94 Å
Ni ×1 at 0.0000 0.0000 0.5000; neighbours 3 Ni at 2.37 Å, 6 Sm at 2.97 Å
P ×3 at 0.9738 0.4869 0.0000; neighbours 7 Ni at 2.16–2.33 Å, 4 Sm at 2.91–3.68 Å
P ×6 at 0.7236 0.9975 0.5000; neighbours 5 Ni at 2.22–2.32 Å, 5 Sm at 2.94–3.70 Å
P ×3 at 0.5160 0.7580 0.0000; neighbours 5 Ni at 2.26–2.33 Å, 5 Sm at 2.94–3.69 Å
Volume 669.7 Å³ per formula unit, formation energy -3901 kJ/mol

* * *

# LiNi3P3O11 polymorphs (±12 kJ/mol)

a) P2_1/c, 183.7 Å³ per formula unit, relative energy 42.0 kJ/mol; a = 7.606 Å, b = 8.882 Å, c = 10.993 Å, β = 98.3 °
   Li: 4 O at 2.01–2.16 Å
   Ni: 6 O at 1.97–2.27 Å
   P: 4 O at 1.48–1.68 Å
   O: 1 to 2 P at 1.48–1.68 Å, 0 to 2 Li at 2.01–2.16 Å, 1 to 3 Ni at 1.97–2.27 Å

b) P2_1/c, 193.7 Å³ per formula unit, relative energy 0.0 kJ/mol; a = 9.567 Å, b = 9.370 Å, c = 9.935 Å, β = 119.6 °
   Li: 3 O at 1.89–2.11 Å
   Ni: 6 O at 1.97–2.16 Å
   P: 4 O at 1.49–1.66 Å
   O: 1 to 2 P at 1.49–1.66 Å, 0 to 3 Ni at 1.97–2.16 Å, 0 to 1 Li at 1.89–2.11 Å

* * *

# Relaxed crystal structures (±3 kJ/mol per atom)

### Li2Ni3P9O28
Space group P1 (No. 1), 42 atoms in the conventional cell
Cell: a = 6.911 Å, b = 8.752 Å, c = 8.795 Å, α = 110.69 °, β = 109.73 °, γ = 98.88 °
Li ×1 at 0.7587 0.9424 0.2890
Li ×1 at 0.3543 0.0809 0.7996
Ni ×1 at 0.4961 0.4979 0.9974
Ni ×1 at 0.2401 0.9882 0.2433
Ni ×1 at 0.7604 0.0112 0.7522
P ×1 at 0.3023 0.7610 0.4509
P ×1 at 0.7855 0.7532 0.9364
P ×1 at 0.6733 0.6930 0.4101
P ×1 at 0.1523 0.6757 0.9012
P ×1 at 0.9993 0.5016 0.4994
P ×1 at 0.3236 0.3056 0.5813
P ×1 at 0.8343 0.3216 0.0967
P ×1 at 0.6972 0.2455 0.5487
P ×1 at 0.2059 0.2376 0.0578
O ×1 at 0.4161 0.9133 0.6286
O ×1 at 0.9048 0.8904 0.1275
O ×1 at 0.2746 0.8626 0.0306
O ×1 at 0.7993 0.8783 0.5267
O ×1 at 0.7459 0.8089 0.7914
O ×1 at 0.2354 0.7974 0.2889
O ×1 at 0.6201 0.6821 0.2208
O ×1 at 0.1168 0.6626 0.7117
O ×1 at 0.5657 0.6395 0.8991
O ×1 at 0.0998 0.6372 0.4302
O ×1 at 0.4531 0.6423 0.4254
O ×1 at 0.9248 0.6253 0.9018
O ×1 at 0.2350 0.5377 0.9422
O ×1 at 0.7719 0.5607 0.4543
O ×1 at 0.7625 0.4655 0.0600
O ×1 at 0.2252 0.4406 0.5428
O ×1 at 0.5400 0.3608 0.5642
O ×1 at 0.0632 0.3610 0.0926
O ×1 at 0.4241 0.3536 0.0976
O ×1 at 0.9004 0.3689 0.5689
O ×1 at 0.3712 0.3110 0.7668
O ×1 at 0.8830 0.3416 0.2901
O ×1 at 0.2425 0.1802 0.2058
O ×1 at 0.7627 0.2127 0.7091
O ×1 at 0.6951 0.1416 0.9684
O ×1 at 0.1998 0.1182 0.4524
O ×1 at 0.5867 0.0919 0.3682
O ×1 at 0.0970 0.0984 0.8701
Volume 445.3 Å³ per formula unit, formation energy -8733 kJ/mol

---

### Li15Ni8P12O48
Space group P1 (No. 1), 83 atoms in the conventional cell
Cell: a = 8.389 Å, b = 8.506 Å, c = 11.654 Å, α = 88.93 °, β = 87.84 °, γ = 89.17 °
Li: neighbours 4 to 5 O at 1.86–2.48 Å
Ni: neighbours 5 to 6 O at 1.82–2.24 Å
P: neighbours 4 O at 1.47–1.59 Å
O: neighbours 1 P at 1.47–1.59 Å, 0 to 1 Ni at 1.82–2.24 Å, 0 to 2 Li at 1.86–2.48 Å
Volume 830.7 Å³ per formula unit, formation energy -17999 kJ/mol

---

### LiNiP4O12
Space group P2_12_12_1 (No. 19), 72 atoms in the conventional cell
Cell: a = 9.080 Å, b = 9.190 Å, c = 10.045 Å
Li ×4 at 0.6552 0.7610 0.5753
Ni ×4 at 0.4945 0.7620 0.2986
P ×4 at 0.5008 0.0688 0.6042
P ×4 at 0.2918 0.0405 0.3903
P ×4 at 0.2017 0.4568 0.6144
P ×4 at 0.4980 0.9796 0.0164
O ×4 at 0.4883 0.1410 0.0301
O ×4 at 0.9941 0.6133 0.8653
O ×4 at 0.0056 0.3483 0.2647
O ×4 at 0.1564 0.6124 0.6051
O ×4 at 0.3770 0.6269 0.9910
O ×4 at 0.6239 0.4282 0.5884
O ×4 at 0.3667 0.4353 0.5750
O ×4 at 0.8187 0.6200 0.6141
O ×4 at 0.4791 0.4153 0.8530
O ×4 at 0.6478 0.5998 0.9667
O ×4 at 0.3259 0.6286 0.2364
O ×4 at 0.6522 0.6341 0.2163
Volume 209.6 Å³ per formula unit, formation energy -3787 kJ/mol

---

### LiNiPO4
Space group P2_1/c (No. 14), 56 atoms in the conventional cell
Cell: a = 5.882 Å, b = 9.353 Å, c = 10.178 Å, β = 93.10 °
Li ×4 at 0.1631 0.9074 0.4510
Li ×4 at 0.3142 0.4365 0.7252
Ni ×4 at 0.0524 0.1991 0.8715
Ni ×4 at 0.4520 0.6902 0.6276
P ×4 at 0.2022 0.8939 0.8595
P ×4 at 0.3336 0.1374 0.6118
O ×4 at 0.1899 0.8036 0.9904
O ×4 at 0.0084 0.4902 0.6531
O ×4 at 0.2021 0.7847 0.7442
O ×4 at 0.1377 0.0362 0.5946
O ×4 at 0.2978 0.2325 0.7382
O ×4 at 0.4211 0.9801 0.8685
O ×4 at 0.4364 0.5655 0.8700
O ×4 at 0.3216 0.2563 0.9934
Volume 69.9 Å³ per formula unit, formation energy -1490 kJ/mol

* * *

# Li4Ni2P3O12 polymorphs (±3 kcal/mol)

a) P-1, 219.2 Å³ per formula unit, relative energy 3.9 kcal/mol; a = 8.070 Å, b = 8.205 Å, c = 8.842 Å, α = 62.9 °, β = 89.6 °, γ = 61.0 °
   Li: 4 O at 1.87–2.26 Å
   Ni: 6 O at 1.86–2.14 Å
   P: 4 O at 1.49–1.59 Å
   O: 1 P at 1.49–1.59 Å, 1 Ni at 1.86–2.14 Å, 0 to 2 Li at 1.87–2.26 Å

b) P2_1/c, 208.8 Å³ per formula unit, relative energy 0.0 kcal/mol; a = 8.461 Å, b = 8.534 Å, c = 14.015 Å, β = 124.4 °
   Li: 4 O at 1.86–2.23 Å
   Ni: 6 O at 1.83–2.32 Å
   P: 4 O at 1.51–1.57 Å
   O: 1 P at 1.51–1.57 Å, 0 to 2 Li at 1.86–2.23 Å, 1 Ni at 1.83–2.32 Å